Crystal structures (calculated, ±0.03 eV per atom)

### NaCo3O6
Space group P1 (No. 1), 20 atoms in the conventional cell
Cell: a = 4.854 Å, b = 4.864 Å, c = 10.668 Å, α = 91.49 °, β = 101.33 °, γ = 118.34 °
Na ×1 at 0.1371 0.6175 0.6608; neighbours 7 O at 2.28–2.77 Å
Na ×1 at 0.8569 0.9963 0.8550; neighbours 5 O at 2.30–2.45 Å
Co ×1 at 0.0003 0.0801 0.1178; neighbours 6 O at 1.86–1.98 Å
Co ×1 at 0.6627 0.8808 0.3922; neighbours 5 O at 1.85–2.03 Å
Co ×1 at 0.3348 0.7365 0.1070; neighbours 6 O at 1.86–2.01 Å
Co ×1 at 0.6713 0.4138 0.1027; neighbours 6 O at 1.86–1.99 Å
Co ×1 at 0.9640 0.5386 0.3731; neighbours 6 O at 1.84–2.39 Å
Co ×1 at 0.4235 0.2520 0.5406; neighbours 5 O at 1.85–1.99 Å
O ×1 at 0.4030 0.1131 0.1909; neighbours 1 O at 1.41 Å, 3 Co at 1.86–1.88 Å
O ×1 at 0.0618 0.4570 0.2102; neighbours 4 Co at 1.92–1.97 Å
O ×1 at 0.2666 0.3686 0.0175; neighbours 3 Co at 1.86–1.92 Å, 1 Na at 2.30 Å
O ×1 at 0.0493 0.2571 0.4652; neighbours 3 Co at 1.85–1.89 Å, 1 Na at 2.52 Å
O ×1 at 0.6157 0.2440 0.7076; neighbours 1 O at 1.43 Å, 1 Co at 1.85 Å, 3 Na at 2.45–2.77 Å
O ×1 at 0.5595 0.5080 0.7093; neighbours 1 O at 1.43 Å, 1 Co at 1.96 Å, 3 Na at 2.32–2.75 Å
O ×1 at 0.6198 0.0399 0.0169; neighbours 3 Co at 1.86–1.92 Å, 1 Na at 2.31 Å
O ×1 at 0.3573 0.8536 0.4790; neighbours 3 Co at 1.85–1.88 Å, 1 Na at 2.45 Å
O ×1 at 0.7370 0.7739 0.2216; neighbours 5 Co at 1.98–2.39 Å
O ×1 at 0.5526 0.1869 0.3233; neighbours 1 O at 1.41 Å, 2 Co at 1.87–1.92 Å
O ×1 at 0.9520 0.7233 0.0191; neighbours 3 Co at 1.88–1.90 Å, 1 Na at 2.33 Å
O ×1 at 0.7746 0.6255 0.4903; neighbours 3 Co at 1.84–1.99 Å, 1 Na at 2.28 Å
Volume 107.7 Å³ per formula unit, formation energy -10.63 eV per formula unit

---

### Na7Co3O8
Space group P-1 (No. 2), 36 atoms in the conventional cell
Cell: a = 5.434 Å, b = 8.184 Å, c = 10.244 Å, α = 90.00 °, β = 90.88 °, γ = 90.70 °
Na ×2 at 0.2970 0.6608 0.9732; neighbours 6 O at 2.30–3.01 Å
Na ×2 at 0.4738 0.1238 0.8730; neighbours 6 O at 2.27–2.50 Å
Na ×2 at 0.1376 0.3829 0.8321; neighbours 4 O at 2.21–2.36 Å
Na ×2 at 0.7063 0.6065 0.7589; neighbours 6 O at 2.30–3.03 Å
Na ×2 at 0.2922 0.8892 0.7234; neighbours 6 O at 2.28–2.96 Å
Na ×2 at 0.4735 0.3650 0.6216; neighbours 6 O at 2.27–2.55 Å
Na ×2 at 0.7485 0.8817 0.5275; neighbours 6 O at 2.30–2.87 Å
Co ×2 at 0.8639 0.8922 0.9190; neighbours 4 O at 1.80–1.96 Å
Co ×2 at 0.8825 0.1631 0.6967; neighbours 4 O at 1.78–1.98 Å
Co ×2 at 0.1374 0.6212 0.5644; neighbours 4 O at 1.80–1.95 Å
O ×2 at 0.7462 0.6968 0.9710; neighbours 1 Co at 1.80 Å, 6 Na at 2.21–3.01 Å
O ×2 at 0.2079 0.9339 0.9568; neighbours 2 Co at 1.93–1.96 Å, 4 Na at 2.29–2.49 Å
O ×2 at 0.7361 0.3172 0.7939; neighbours 1 Co at 1.81 Å, 5 Na at 2.27–2.40 Å
O ×2 at 0.2595 0.6058 0.7281; neighbours 1 Co at 1.80 Å, 6 Na at 2.21–3.03 Å
O ×2 at 0.7585 0.9450 0.7511; neighbours 2 Co at 1.86–1.98 Å, 5 Na at 2.35–2.96 Å
O ×2 at 0.2090 0.1593 0.6932; neighbours 1 Co at 1.78 Å, 5 Na at 2.28–2.36 Å
O ×2 at 0.7932 0.5693 0.5424; neighbours 2 Co at 1.92–1.95 Å, 4 Na at 2.27–2.58 Å
O ×2 at 0.7683 0.1817 0.5124; neighbours 2 Co at 1.86–1.98 Å, 5 Na at 2.46–2.87 Å
Volume 227.8 Å³ per formula unit, formation energy -26.57 eV per formula unit

---

### NaCoO2
Space group P6_3/mmc (No. 194), 8 atoms in the conventional cell
Cell: a = 2.871 Å, c = 10.412 Å
Na ×2 at 0.6667 0.3333 0.2500; neighbours 6 O at 2.31 Å
Co ×2 at 0.0000 0.0000 0.5000; neighbours 6 O at 1.93 Å
O ×4 at 0.3333 0.6667 0.4050; neighbours 3 Co at 1.93 Å, 3 Na at 2.31 Å
Volume 37.1 Å³ per formula unit, formation energy -6.34 eV per formula unit

---

### Na2Co3O4
Space group Pnma (No. 62), 36 atoms in the conventional cell
Cell: a = 10.730 Å, b = 7.745 Å, c = 5.264 Å
Na ×4 at 0.5000 0.5000 0.0000; neighbours 6 O at 2.28–2.62 Å
Na ×4 at 0.4687 0.2500 0.5151; neighbours 6 O at 2.46–2.66 Å
Co ×4 at 0.3053 0.7500 0.8234; neighbours 4 O at 1.93–2.02 Å
Co ×8 at 0.2394 0.0844 0.8770; neighbours 4 O at 1.95–2.08 Å, 1 Co at 2.56 Å
O ×8 at 0.3658 0.9731 0.6674; neighbours 3 Co at 1.95–2.02 Å, 3 Na at 2.28–2.66 Å
O ×4 at 0.3441 0.2500 0.1036; neighbours 3 Co at 1.98–2.08 Å, 3 Na at 2.55–2.62 Å
O ×4 at 0.3604 0.7500 0.1727; neighbours 3 Co at 1.93–1.99 Å, 3 Na at 2.46–2.61 Å
Volume 109.4 Å³ per formula unit, formation energy -11.43 eV per formula unit

---

### Na2CoO3
Space group P-1 (No. 2), 24 atoms in the conventional cell
Cell: a = 5.131 Å, b = 5.134 Å, c = 10.695 Å, α = 80.24 °, β = 85.37 °, γ = 60.18 °
Na ×2 at 0.1584 0.6856 0.9987; neighbours 6 O at 2.21–2.47 Å
Na ×1 at 0.5000 0.5000 0.5000; neighbours 6 O at 2.19–2.44 Å
Na ×2 at 0.8280 0.0856 0.7499; neighbours 6 O at 2.21 Å
Na ×1 at 0.5000 0.0000 0.0000; neighbours 6 O at 2.18–2.42 Å
Na ×2 at 0.1564 0.1560 0.5001; neighbours 6 O at 2.21–2.46 Å
Co ×2 at 0.5005 0.2462 0.2500; neighbours 6 O at 1.87–1.95 Å
Co ×2 at 0.1594 0.4155 0.7499; neighbours 6 O at 1.88–1.94 Å
O ×2 at 0.2062 0.7417 0.6502; neighbours 2 Co at 1.94 Å, 4 Na at 2.19–2.35 Å
O ×2 at 0.1667 0.5026 0.3491; neighbours 2 Co at 1.88–1.93 Å, 4 Na at 2.21–2.46 Å
O ×2 at 0.4485 0.4309 0.8486; neighbours 2 Co at 1.93 Å, 4 Na at 2.21–2.47 Å
O ×2 at 0.1768 0.3262 0.1508; neighbours 2 Co at 1.87–1.94 Å, 4 Na at 2.21–2.47 Å
O ×2 at 0.7961 0.9439 0.1502; neighbours 2 Co at 1.88–1.95 Å, 4 Na at 2.18–2.37 Å
O ×2 at 0.5493 0.8856 0.3491; neighbours 2 Co at 1.88–1.94 Å, 4 Na at 2.21–2.46 Å
Volume 60.2 Å³ per formula unit, formation energy -8.62 eV per formula unit

---

### Na2CoO3
Space group Cmce (No. 64), 48 atoms in the conventional cell
Cell: a = 5.528 Å, b = 10.363 Å, c = 11.058 Å
Na ×8 at 0.0000 0.0372 0.1472; neighbours 7 O at 2.29–2.96 Å
Na ×8 at 0.0000 0.3693 0.0775; neighbours 7 O at 2.31–2.84 Å
Co ×8 at 0.0000 0.2499 0.3418; neighbours 4 O at 1.75–1.82 Å
O ×8 at 0.7500 0.3097 0.2500; neighbours 2 Co at 1.82 Å, 4 Na at 2.43–2.96 Å
O ×8 at 0.0000 0.3397 0.4753; neighbours 1 Co at 1.75 Å, 5 Na at 2.29–2.84 Å
O ×8 at 0.0000 0.0822 0.3596; neighbours 1 Co at 1.75 Å, 5 Na at 2.31–2.80 Å
Volume 79.2 Å³ per formula unit, formation energy -8.15 eV per formula unit

* * *

Crystal structures (±0.03 eV/atom)

Na2Co2O3
Space group C2/c (No. 15), 56 atoms in the conventional cell
Cell: a = 12.397 Å, b = 10.933 Å, c = 5.603 Å, β = 115.32 °
Na ×8 at 0.5872 0.4082 0.0987; neighbours 4 O at 2.29–2.39 Å
Na ×4 at 0.5000 0.2137 0.2500; neighbours 6 O at 2.41–2.54 Å
Na ×4 at 0.5000 0.9269 0.2500; neighbours 6 O at 2.38–2.47 Å
Co ×8 at 0.2894 0.0683 0.1956; neighbours 4 O at 1.96–2.01 Å
Co ×8 at 0.3206 0.7664 0.2506; neighbours 4 O at 1.96–2.05 Å
O ×8 at 0.3600 0.9254 0.4364; neighbours 3 Co at 1.98–2.00 Å, 3 Na at 2.38–2.47 Å
O ×8 at 0.3543 0.2129 0.4372; neighbours 3 Co at 1.98–2.05 Å, 3 Na at 2.29–2.45 Å
O ×8 at 0.8795 0.1144 0.4505; neighbours 2 Co at 1.96 Å, 4 Na at 2.33–2.54 Å
Volume 85.8 Å³ per formula unit, formation energy -1.362 eV/atom

Na2Co3O6
Space group P1 (No. 1), 22 atoms in the conventional cell
Cell: a = 5.668 Å, b = 5.973 Å, c = 8.496 Å, α = 87.31 °, β = 88.02 °, γ = 86.28 °
Na ×1 at 0.5547 0.5537 0.2643; neighbours 5 O at 2.24–2.88 Å
Na ×1 at 0.2445 0.2420 0.5455; neighbours 6 O at 2.30–2.64 Å
Na ×1 at 0.0002 0.7538 0.5619; neighbours 5 O at 2.31–2.75 Å
Na ×1 at 0.8112 0.6676 0.9218; neighbours 7 O at 2.27–2.95 Å
Co ×1 at 0.8260 0.2280 0.7597; neighbours 5 O at 1.83–1.91 Å
Co ×1 at 0.0964 0.2633 0.2205; neighbours 4 O at 1.81–1.94 Å
Co ×1 at 0.2976 0.4666 0.8786; neighbours 4 O at 1.75–2.00 Å
Co ×1 at 0.3064 0.9787 0.8889; neighbours 4 O at 1.77–2.00 Å
Co ×1 at 0.0734 0.7712 0.2120; neighbours 4 O at 1.84–1.91 Å
Co ×1 at 0.6534 0.1036 0.0769; neighbours 4 O at 1.79–1.99 Å
O ×1 at 0.8222 0.3395 0.1078; neighbours 2 Co at 1.79–1.87 Å, 2 Na at 2.34–2.46 Å
O ×1 at 0.1505 0.5123 0.3346; neighbours 2 Co at 1.86 Å, 3 Na at 2.37–2.55 Å
O ×1 at 0.7879 0.1807 0.5508; neighbours 1 O at 1.32 Å, 1 Co at 1.83 Å, 2 Na at 2.64–2.75 Å
O ×1 at 0.6284 0.3060 0.4710; neighbours 1 O at 1.32 Å, 2 Na at 2.28–2.30 Å
O ×1 at 0.0847 0.0073 0.7466; neighbours 2 Co at 1.77–1.91 Å, 3 Na at 2.31–2.95 Å
O ×1 at 0.7577 0.8420 0.1697; neighbours 2 Co at 1.79–1.85 Å, 2 Na at 2.24–2.39 Å
O ×1 at 0.6299 0.0089 0.8576; neighbours 3 Co at 1.86–1.98 Å, 1 Na at 2.27 Å
O ×1 at 0.1536 0.0013 0.3325; neighbours 2 Co at 1.81–1.84 Å, 2 Na at 2.45–2.55 Å
O ×1 at 0.5774 0.4511 0.7853; neighbours 2 Co at 1.75–1.89 Å, 1 Na at 2.29 Å
O ×1 at 0.3193 0.2176 0.0448; neighbours 4 Co at 1.94–2.00 Å
O ×1 at 0.0462 0.4518 0.7514; neighbours 2 Co at 1.83–1.88 Å, 3 Na at 2.31–2.40 Å
O ×1 at 0.2418 0.7163 0.0180; neighbours 3 Co at 1.91–1.95 Å, 2 Na at 2.64–2.88 Å
Volume 143.3 Å³ per formula unit, formation energy -1.166 eV/atom